Crystal structure (calculated, machine-learned potential, ±0.7 kcal/mol per atom)

Rb3Cr20Te32
Space group P-1 (No. 2), 55 atoms in the conventional cell
Cell: a = 10.257 Å, b = 11.408 Å, c = 13.735 Å, α = 90.06 °, β = 101.95 °, γ = 100.62 °
Rb ×2 at 0.4993 1.0000 0.7496; neighbours 4 Cr at 3.58–4.16 Å, 12 Te at 3.72–4.28 Å
Rb ×1 at 0.5000 0.5000 0.5000; neighbours 4 Cr at 3.63–4.26 Å, 12 Te at 3.73–4.23 Å
Cr ×2 at 0.3215 0.4700 0.2408; neighbours 5 Te at 2.61–2.80 Å, 1 Rb at 3.63 Å
Cr ×2 at 0.3183 0.9695 0.4956; neighbours 5 Te at 2.63–2.78 Å, 2 Rb at 3.58–4.16 Å
Cr ×2 at 0.3254 0.4709 0.7567; neighbours 5 Te at 2.62–2.77 Å, 1 Rb at 4.26 Å
Cr ×2 at 0.3227 0.9702 0.9945; neighbours 5 Te at 2.62–2.80 Å, 2 Rb at 3.59–4.12 Å
Cr ×2 at 0.9920 0.9166 0.6217; neighbours 6 Te at 2.69–2.78 Å
Cr ×2 at 0.9912 0.4178 0.8710; neighbours 6 Te at 2.68–2.78 Å
Cr ×2 at 0.9939 0.9171 0.1209; neighbours 6 Te at 2.69–2.79 Å
Cr ×2 at 0.9981 0.4176 0.3742; neighbours 6 Te at 2.69–2.81 Å
Cr ×2 at 0.0027 0.2514 0.1255; neighbours 6 Te at 2.72–2.75 Å
Cr ×2 at 0.0008 0.7496 0.3743; neighbours 6 Te at 2.72–2.74 Å
Te ×2 at 0.1562 0.7813 0.0621; neighbours 4 Cr at 2.71–2.78 Å, 1 Rb at 4.28 Å
Te ×2 at 0.1604 0.2824 0.3148; neighbours 4 Cr at 2.71–2.78 Å, 1 Rb at 4.23 Å
Te ×2 at 0.1551 0.7808 0.5640; neighbours 4 Cr at 2.71–2.77 Å, 1 Rb at 4.27 Å
Te ×2 at 0.1540 0.2808 0.8140; neighbours 4 Cr at 2.71–2.75 Å
Te ×2 at 0.1582 0.9407 0.3113; neighbours 4 Cr at 2.70–2.79 Å, 1 Rb at 3.72 Å
Te ×2 at 0.1606 0.4420 0.5676; neighbours 4 Cr at 2.71–2.81 Å, 1 Rb at 3.73 Å
Te ×2 at 0.1557 0.9399 0.8120; neighbours 4 Cr at 2.71–2.78 Å, 1 Rb at 3.74 Å
Te ×2 at 0.1587 0.4411 0.0596; neighbours 4 Cr at 2.68–2.78 Å
Te ×2 at 0.8429 0.8945 0.4323; neighbours 4 Cr at 2.69–2.78 Å, 1 Rb at 4.24 Å
Te ×2 at 0.8390 0.3945 0.6824; neighbours 4 Cr at 2.69–2.80 Å, 1 Rb at 4.21 Å
Te ×2 at 0.8411 0.8945 0.9332; neighbours 4 Cr at 2.69–2.80 Å, 1 Rb at 4.24 Å
Te ×2 at 0.8469 0.3943 0.1859; neighbours 4 Cr at 2.68–2.77 Å
Te ×2 at 0.4987 0.3315 0.2455; neighbours 2 Cr at 2.61 Å, 2 Rb at 3.79–3.98 Å
Te ×2 at 0.5006 0.8340 0.5015; neighbours 2 Cr at 2.63 Å, 3 Rb at 3.81–3.94 Å
Te ×2 at 0.5026 0.3323 0.7569; neighbours 2 Cr at 2.61 Å, 2 Rb at 3.79–4.01 Å
Te ×2 at 0.5004 0.8307 0.0013; neighbours 2 Cr at 2.62 Å, 2 Rb at 3.93–3.96 Å
Volume 1544.1 Å³ per formula unit, formation energy -377 kcal/mol